Crystal structures (calculated, ±0.05 eV per atom)

### Xe
Space group Cm (No. 8), 8 atoms in the conventional cell
Cell: a = 7.533 Å, b = 4.348 Å, c = 14.149 Å, β = 90.09 °
Xe ×2 at 0.5000 0.5000 0.0004
Xe ×2 at 0.3350 0.0000 0.7496
Xe ×2 at 0.5004 0.5000 0.5004
Xe ×2 at 0.1668 0.5000 0.2496
Volume 57.9 Å³ per formula unit, formation energy 0.00 eV per formula unit

### Xe
Space group R-3m (No. 166), 9 atoms in the conventional cell
Cell: a = 4.334 Å, c = 32.340 Å
Xe ×3 at 0.0000 0.0000 0.0000
Xe ×6 at 0.0000 0.0000 0.2224
Volume 58.5 Å³ per formula unit, formation energy 0.00 eV per formula unit

### Y
Space group Fm-3m (No. 225), 4 atoms in the conventional cell
Cell: a = 5.060 Å
Y ×4 at 0.0000 0.0000 0.0000; neighbours 12 Y at 3.58 Å
Volume 32.4 Å³ per formula unit, formation energy 0.05 eV per formula unit

### Y
Space group P6_3/mmc (No. 194), 4 atoms in the conventional cell
Cell: a = 3.603 Å, c = 11.536 Å
Y ×2 at 0.0000 0.0000 0.0000; neighbours 12 Y at 3.56–3.60 Å
Y ×2 at 0.3333 0.6667 0.2500; neighbours 12 Y at 3.56–3.60 Å
Volume 32.4 Å³ per formula unit, formation energy 0.02 eV per formula unit

### Y
Space group R-3m (No. 166), 9 atoms in the conventional cell
Cell: a = 3.619 Å, c = 25.791 Å
Y ×3 at 0.3333 0.6667 0.6667; neighbours 12 Y at 3.56–3.62 Å
Y ×6 at 0.3333 0.6667 0.8883; neighbours 12 Y at 3.52–3.62 Å
Volume 32.5 Å³ per formula unit, formation energy 0.01 eV per formula unit

### Yb3Y
Space group P6_3/mmc (No. 194), 8 atoms in the conventional cell
Cell: a = 7.390 Å, c = 5.977 Å
Yb ×6 at 0.3387 0.1694 0.7500; neighbours 8 Yb at 3.64–3.75 Å, 4 Y at 3.65–3.70 Å
Y ×2 at 0.6667 0.3333 0.2500; neighbours 12 Yb at 3.65–3.70 Å
Volume 141.4 Å³ per formula unit, formation energy 0.38 eV per formula unit